## Crystal structures (calculated, machine-learned potential, ±5 kJ/mol per atom)

### PrGe5
Space group Immm (No. 71), 12 atoms in the conventional cell
Cell: a = 3.976 Å, b = 6.183 Å, c = 9.787 Å
Pr ×2 at 0.0000 0.0000 0.5000
Ge ×8 at 0.5000 0.7047 0.3296
Ge ×2 at 0.0000 0.5000 0.5000
Volume 120.3 Å³ per formula unit, formation energy -173 kJ/mol

### Ti3MoB4
Space group Pm (No. 6), 8 atoms in the conventional cell
Cell: a = 4.523 Å, b = 3.048 Å, c = 6.011 Å, β = 90.31 °
Ti ×1 at 0.8752 0.0000 0.8246
Ti ×1 at 0.3800 0.5000 0.6724
Ti ×1 at 0.1183 0.5000 0.1778
B ×1 at 0.1031 0.0000 0.4701
B ×1 at 0.3977 0.0000 0.9709
B ×1 at 0.9000 0.5000 0.5308
B ×1 at 0.6033 0.5000 0.0319
Mo ×1 at 0.6225 0.0000 0.3216
Volume 82.9 Å³ per formula unit, formation energy -644 kJ/mol

### CuTa2O6
Space group P2_1/c (No. 14), 18 atoms in the conventional cell
Cell: a = 4.709 Å, b = 4.723 Å, c = 10.190 Å, β = 115.93 °
Ta ×4 at 0.1674 0.4656 0.6675
Cu ×2 at 0.5000 0.5000 0.0000
O ×4 at 0.1084 0.2661 0.8157
O ×4 at 0.5246 0.8209 0.3301
O ×4 at 0.1904 0.6920 0.5017
Volume 101.9 Å³ per formula unit, formation energy -2224 kJ/mol